## Crystal structures (calculated, from a machine-learned potential, ±1.2 kcal/mol per atom)

### Zr2Co
Space group I4/mcm (No. 140), 12 atoms in the conventional cell
Cell: a = 6.326 Å, c = 5.496 Å
Zr ×8 at 0.1713 0.6713 0.0000
Co ×4 at 0.5000 0.5000 0.7500
Volume 55.0 Å³ per formula unit, formation energy -17 kcal/mol

---

### HgN6
Space group Pca2_1 (No. 29), 28 atoms in the conventional cell
Cell: a = 10.585 Å, b = 6.206 Å, c = 6.180 Å
Hg ×4 at 0.0315 0.2606 0.0716
N ×4 at 0.0795 0.5465 0.9243
N ×4 at 0.1874 0.6124 0.9322
N ×4 at 0.2856 0.6887 0.9266
N ×4 at 0.9614 0.9733 0.1961
N ×4 at 0.8819 0.8921 0.0808
N ×4 at 0.8069 0.8055 0.9788
Volume 101.5 Å³ per formula unit, formation energy 144 kcal/mol

---

### Na2SnO6
Space group P-1 (No. 2), 9 atoms in the conventional cell
Cell: a = 3.926 Å, b = 5.010 Å, c = 6.016 Å, α = 111.50 °, β = 103.60 °, γ = 93.08 °
Na ×2 at 0.7121 0.6626 0.3352
Sn ×1 at 0.0000 0.0000 0.0000
O ×2 at 0.7766 0.0994 0.2931
O ×2 at 0.5545 0.7770 0.7216
O ×2 at 0.1330 0.6344 0.0720
Volume 105.7 Å³ per formula unit, formation energy -234 kcal/mol

---

### Sr4Be3Ge5
Space group P3m1 (No. 156), 12 atoms in the conventional cell
Cell: a = 4.068 Å, c = 18.811 Å
Sr ×1 at 0.3333 0.6667 0.6383
Sr ×1 at 0.3333 0.6667 0.3611
Sr ×1 at 0.3333 0.6667 0.1218
Sr ×1 at 0.3333 0.6667 0.8794
Be ×1 at 0.0000 0.0000 0.2437
Be ×1 at 0.0000 0.0000 0.0005
Be ×1 at 0.0000 0.0000 0.7573
Ge ×1 at 0.6667 0.3333 0.5247
Ge ×1 at 0.6667 0.3333 0.2429
Ge ×1 at 0.6667 0.3333 0.0005
Ge ×1 at 0.6667 0.3333 0.7575
Ge ×1 at 0.0000 0.0000 0.4723
Volume 269.6 Å³ per formula unit, formation energy -127 kcal/mol

---

### Hf2Ni2Sn
Space group P4/mbm (No. 127), 10 atoms in the conventional cell
Cell: a = 7.000 Å, c = 3.377 Å
Hf ×4 at 0.1668 0.6668 0.5000
Ni ×4 at 0.1263 0.3737 0.0000
Sn ×2 at 0.0000 0.0000 0.0000
Volume 82.8 Å³ per formula unit, formation energy -74 kcal/mol

---

### PbP7
Space group P2_1/c (No. 14), 32 atoms in the conventional cell
Cell: a = 9.694 Å, b = 6.712 Å, c = 12.408 Å, β = 122.61 °
P ×4 at 0.5865 0.3807 0.1337
P ×4 at 0.5993 0.4163 0.4101
P ×4 at 0.6415 0.0699 0.2062
P ×4 at 0.7341 0.9214 0.0983
P ×4 at 0.9466 0.4113 0.4114
P ×4 at 0.9598 0.0969 0.1822
P ×4 at 0.2945 0.0614 0.1899
Pb ×4 at 0.8043 0.4765 0.0568
Volume 170.0 Å³ per formula unit, formation energy 1 kcal/mol

---

### BaCuC4O14
Space group P1 (No. 1), 40 atoms in the conventional cell
Cell: a = 6.797 Å, b = 8.659 Å, c = 10.798 Å, α = 91.39 °, β = 106.06 °, γ = 112.69 °
Ba ×1 at 0.7417 0.8177 0.7878
Ba ×1 at 0.2585 0.1822 0.2126
Cu ×1 at 0.0252 0.5781 0.2860
Cu ×1 at 0.9753 0.4218 0.7146
C ×1 at 0.8990 0.7729 0.1201
C ×1 at 0.1013 0.2271 0.8806
C ×1 at 0.7990 0.5924 0.0438
C ×1 at 0.2013 0.4076 0.9569
C ×1 at 0.2537 0.5606 0.5295
C ×1 at 0.7465 0.4390 0.4711
C ×1 at 0.2301 0.4070 0.4415
C ×1 at 0.7699 0.5926 0.5590
O ×1 at 0.6866 0.1432 0.9507
O ×1 at 0.3122 0.8572 0.0480
O ×1 at 0.3050 0.8811 0.7737
O ×1 at 0.6958 0.1201 0.2240
O ×1 at 0.5745 0.9919 0.5415
O ×1 at 0.4269 0.0073 0.4579
O ×1 at 0.0796 0.9692 0.6440
O ×1 at 0.9188 0.0311 0.3549
O ×1 at 0.2593 0.9485 0.6723
O ×1 at 0.7395 0.0525 0.3255
O ×1 at 0.3884 0.7779 0.1225
O ×1 at 0.6104 0.2227 0.8763
O ×1 at 0.0207 0.7937 0.2377
O ×1 at 0.9798 0.2063 0.7631
O ×1 at 0.8439 0.4840 0.1095
O ×1 at 0.1564 0.5159 0.8912
O ×1 at 0.8675 0.8882 0.0632
O ×1 at 0.1326 0.1117 0.9375
O ×1 at 0.6927 0.5694 0.9271
O ×1 at 0.3077 0.4307 0.0736
O ×1 at 0.1757 0.6593 0.4694
O ×1 at 0.8247 0.3405 0.5313
O ×1 at 0.1159 0.3932 0.3209
O ×1 at 0.8842 0.6066 0.6796
O ×1 at 0.3387 0.5782 0.6490
O ×1 at 0.6613 0.4213 0.3516
O ×1 at 0.3152 0.3096 0.4832
O ×1 at 0.6846 0.6898 0.5173
Volume 278.6 Å³ per formula unit, formation energy -465 kcal/mol

---

### YbEr2Se4
Space group P2/m (No. 10), 7 atoms in the conventional cell
Cell: a = 6.963 Å, b = 4.086 Å, c = 7.106 Å, β = 108.11 °
Yb ×1 at 0.5000 0.0000 0.5000
Er ×1 at 0.0000 0.0000 0.0000
Er ×1 at 0.5000 0.5000 0.0000
Se ×2 at 0.7587 0.5000 0.7583
Se ×2 at 0.2584 0.0000 0.7687
Volume 192.2 Å³ per formula unit, formation energy -351 kcal/mol